## Relaxed crystal structures (calculated, from a machine-learned potential, ±0.05 eV per atom)

Ca9W20O60
Space group I4/m (No. 87), 178 atoms in the conventional cell
Cell: a = 17.037 Å, c = 7.433 Å
Ca ×8 at 0.7293 0.5640 0.5000; neighbours 10 O at 2.52–3.09 Å
Ca ×8 at 0.7680 0.5842 0.0000; neighbours 8 O at 2.39–2.76 Å
Ca ×2 at 0.0000 0.0000 0.0000; neighbours 12 O at 2.42–3.13 Å
W ×16 at 0.5603 0.8578 0.7490; neighbours 6 O at 1.89–2.03 Å
W ×16 at 0.5677 0.6415 0.2469; neighbours 6 O at 1.88–2.01 Å
W ×8 at 0.2500 0.7500 0.7500; neighbours 6 O at 1.89–1.96 Å
O ×16 at 0.6658 0.8178 0.6942; neighbours 2 W at 1.89–1.97 Å, 1 Ca at 2.48 Å
O ×16 at 0.8966 0.5421 0.7967; neighbours 2 W at 1.89 Å, 1 Ca at 2.76 Å
O ×8 at 0.5838 0.8621 0.0000; neighbours 2 W at 1.91 Å
O ×8 at 0.5307 0.8430 0.5000; neighbours 2 W at 1.93 Å, 1 Ca at 2.52 Å
O ×16 at 0.6794 0.6644 0.8032; neighbours 2 W at 1.93–1.98 Å, 2 Ca at 2.51–2.95 Å
O ×16 at 0.5183 0.7476 0.2154; neighbours 2 W at 2.01–2.03 Å, 2 Ca at 2.39–2.56 Å
O ×8 at 0.5542 0.6210 0.0000; neighbours 2 W at 1.88 Å
O ×8 at 0.5791 0.6657 0.5000; neighbours 2 W at 1.94 Å, 3 Ca at 2.67–3.13 Å
O ×16 at 0.6062 0.5374 0.6974; neighbours 2 W at 1.93 Å, 2 Ca at 2.42–2.60 Å
O ×8 at 0.2138 0.7463 0.0000; neighbours 2 W at 1.96 Å, 1 Ca at 2.58 Å
Volume 1078.7 Å³ per formula unit, formation energy -217.46 eV per formula unit

---

BeZr3
Space group I4/mmm (No. 139), 8 atoms in the conventional cell
Cell: a = 4.196 Å, c = 8.789 Å
Zr ×4 at 0.0000 0.5000 0.2500; neighbours 12 Zr at 2.97–4.20 Å, 4 Be at 3.04 Å
Zr ×2 at 0.0000 0.0000 0.5000; neighbours 4 Be at 2.97 Å, 12 Zr at 3.04–4.20 Å
Be ×2 at 0.5000 0.5000 0.5000; neighbours 12 Zr at 2.97–3.04 Å
Volume 77.4 Å³ per formula unit, formation energy 0.34 eV per formula unit
Same arrangement of atoms: Pm3Cd

---

MgV6H6O18
Space group P1 (No. 1), 31 atoms in the conventional cell
Cell: a = 5.498 Å, b = 7.595 Å, c = 8.760 Å, α = 87.86 °, β = 87.65 °, γ = 79.29 °
Mg ×1 at 0.6821 0.4285 0.7243; neighbours 5 O at 2.01–2.16 Å
V ×1 at 0.5749 0.1585 0.4496; neighbours 5 O at 1.66–2.04 Å
V ×1 at 0.4241 0.8207 0.9399; neighbours 5 O at 1.66–1.99 Å
V ×1 at 0.4305 0.8147 0.5685; neighbours 5 O at 1.61–1.96 Å
V ×1 at 0.5701 0.1600 0.0702; neighbours 5 O at 1.66–2.04 Å
V ×1 at 0.1045 0.0048 0.2631; neighbours 5 O at 1.60–1.97 Å
V ×1 at 0.8972 0.9729 0.7519; neighbours 5 O at 1.62–1.96 Å
H ×1 at 0.0249 0.6147 0.6059; neighbours 1 O at 0.98 Å
H ×1 at 0.7216 0.5824 0.1615; neighbours 1 O at 1.03 Å
H ×1 at 0.9519 0.6329 0.2521; neighbours 1 O at 1.01 Å
H ×1 at 0.7418 0.5505 0.3401; neighbours 1 O at 1.00 Å
H ×1 at 0.1366 0.4106 0.6012; neighbours 1 O at 0.97 Å
H ×1 at 0.4742 0.4612 0.9828; neighbours 1 O at 0.98 Å
O ×1 at 0.3484 0.0103 0.4164; neighbours 3 V at 1.86–1.96 Å
O ×1 at 0.6199 0.9899 0.8917; neighbours 3 V at 1.85–2.04 Å
O ×1 at 0.6595 0.9702 0.5936; neighbours 3 V at 1.88–1.95 Å
O ×1 at 0.3608 0.9963 0.1067; neighbours 3 V at 1.86–1.99 Å
O ×1 at 0.8708 0.1621 0.3925; neighbours 2 V at 1.69–1.94 Å
O ×1 at 0.1203 0.8419 0.9042; neighbours 2 V at 1.69–1.96 Å
O ×1 at 0.1233 0.8183 0.6165; neighbours 2 V at 1.72–1.94 Å
O ×1 at 0.8692 0.1038 0.1043; neighbours 2 V at 1.66–1.97 Å
O ×1 at 0.4645 0.2570 0.2387; neighbours 2 V at 1.71–2.04 Å
O ×1 at 0.5487 0.7030 0.7563; neighbours 2 V at 1.91 Å, 1 Mg at 2.10 Å
O ×1 at 0.0525 0.8043 0.2826; neighbours 1 V at 1.60 Å
O ×1 at 0.9407 0.1780 0.7407; neighbours 1 V at 1.62 Å, 1 Mg at 2.16 Å
O ×1 at 0.4805 0.3257 0.5668; neighbours 1 V at 1.66 Å, 1 Mg at 2.07 Å
O ×1 at 0.5146 0.6488 0.0591; neighbours 1 V at 1.66 Å
O ×1 at 0.5285 0.6482 0.4591; neighbours 1 V at 1.61 Å
O ×1 at 0.5213 0.3498 0.9261; neighbours 1 H at 0.98 Å, 1 V at 1.87 Å, 1 Mg at 2.06 Å
O ×1 at 0.8474 0.5379 0.2443; neighbours 3 H at 1.00–1.03 Å
O ×1 at 0.9821 0.4952 0.6143; neighbours 2 H at 0.97 Å, 1 Mg at 2.01 Å
Volume 358.9 Å³ per formula unit, formation energy -62.52 eV per formula unit

---

LiFeVP4O14
Space group P1 (No. 1), 21 atoms in the conventional cell
Cell: a = 4.794 Å, b = 6.902 Å, c = 7.925 Å, α = 90.09 °, β = 90.70 °, γ = 108.35 °
Li ×1 at 0.1583 0.6838 0.1252; neighbours 4 O at 1.92–2.10 Å
V ×1 at 0.2001 0.7282 0.4996; neighbours 6 O at 1.84–1.99 Å
Fe ×1 at 0.7737 0.2710 0.9868; neighbours 6 O at 1.94–2.07 Å
P ×1 at 0.3918 0.5222 0.8110; neighbours 4 O at 1.49–1.60 Å
P ×1 at 0.2176 0.0954 0.2177; neighbours 4 O at 1.50–1.60 Å
P ×1 at 0.7831 0.9173 0.7107; neighbours 4 O at 1.49–1.59 Å
P ×1 at 0.5922 0.4891 0.3149; neighbours 4 O at 1.51–1.58 Å
O ×1 at 0.0597 0.8637 0.6617; neighbours 1 P at 1.54 Å, 1 V at 1.84 Å
O ×1 at 0.1304 0.8933 0.3121; neighbours 1 P at 1.52 Å, 1 V at 1.96 Å, 1 Li at 2.10 Å
O ×1 at 0.1647 0.4981 0.9466; neighbours 1 P at 1.51 Å, 1 Li at 1.92 Å, 1 Fe at 2.06 Å
O ×1 at 0.2545 0.5256 0.6357; neighbours 1 P at 1.53 Å, 1 V at 1.85 Å
O ×1 at 0.3720 0.6085 0.3143; neighbours 1 P at 1.53 Å, 1 Li at 1.97 Å, 1 V at 1.99 Å
O ×1 at 0.5889 0.9045 0.5555; neighbours 1 P at 1.52 Å, 1 V at 1.92 Å
O ×1 at 0.6126 0.7485 0.8420; neighbours 2 P at 1.59 Å
O ×1 at 0.4157 0.2571 0.3502; neighbours 2 P at 1.58 Å
O ×1 at 0.4010 0.0781 0.0677; neighbours 1 P at 1.51 Å, 1 Fe at 1.98 Å
O ×1 at 0.5635 0.3764 0.8151; neighbours 1 P at 1.49 Å, 1 Fe at 1.96 Å
O ×1 at 0.7370 0.5004 0.1452; neighbours 1 P at 1.51 Å, 1 Li at 2.03 Å, 1 Fe at 2.07 Å
O ×1 at 0.8104 0.5505 0.4597; neighbours 1 P at 1.51 Å, 1 V at 1.91 Å
O ×1 at 0.8702 0.1129 0.8064; neighbours 1 P at 1.49 Å, 1 Fe at 1.94 Å
O ×1 at 0.9584 0.1624 0.1720; neighbours 1 P at 1.50 Å, 1 Fe at 1.97 Å
Volume 248.9 Å³ per formula unit, formation energy -51.01 eV per formula unit

---

LiFePO4
Space group R3 (No. 146), 126 atoms in the conventional cell
Cell: a = 13.666 Å, c = 9.197 Å
Li ×9 at 0.5230 0.6461 0.7546; neighbours 4 O at 1.91–1.96 Å
Li ×9 at 0.4747 0.3426 0.9196; neighbours 4 O at 1.91–1.96 Å
Fe ×9 at 0.6880 0.5494 0.0902; neighbours 4 O at 1.98–2.01 Å
Fe ×9 at 0.4696 0.3494 0.5845; neighbours 4 O at 1.98–2.04 Å
P ×9 at 0.2120 0.1954 0.9153; neighbours 4 O at 1.53 Å
P ×9 at 0.6741 0.5394 0.7501; neighbours 4 O at 1.53 Å
O ×9 at 0.4387 0.5555 0.5923; neighbours 1 P at 1.55 Å, 1 Li at 1.91 Å, 1 Fe at 1.98 Å
O ×9 at 0.3209 0.3108 0.9075; neighbours 1 P at 1.54 Å, 1 Li at 1.92 Å, 1 Fe at 1.98 Å
O ×9 at 0.2146 0.1318 0.0524; neighbours 1 P at 1.54 Å, 1 Li at 1.96 Å, 1 Fe at 2.04 Å
O ×9 at 0.6632 0.6458 0.7378; neighbours 1 P at 1.54 Å, 1 Li at 1.92 Å, 1 Fe at 1.98 Å
O ×9 at 0.5397 0.4042 0.1106; neighbours 1 P at 1.53 Å, 1 Li at 1.96 Å, 1 Fe at 2.01 Å
O ×9 at 0.5542 0.4367 0.7584; neighbours 1 P at 1.54 Å, 1 Li at 1.91 Å, 1 Fe at 1.98 Å
O ×9 at 0.7392 0.5439 0.8879; neighbours 1 P at 1.53 Å, 1 Li at 1.92 Å, 1 Fe at 2.00 Å
O ×9 at 0.7344 0.5289 0.6145; neighbours 1 P at 1.54 Å, 1 Li at 1.94 Å, 1 Fe at 2.00 Å
Volume 82.6 Å³ per formula unit, formation energy -16.47 eV per formula unit
Same arrangement of atoms: LiZnPO4, LiZnAsO4, LiCuPO4, LiFeSiO4

---

Ta3Pd3Te14
Space group P2_1/m (No. 11), 40 atoms in the conventional cell
Cell: a = 14.197 Å, b = 3.724 Å, c = 20.577 Å, β = 104.55 °
Ta ×2 at 0.1992 0.2500 0.9557; neighbours 8 Te at 2.84–2.90 Å, 2 Ta at 3.72 Å
Ta ×2 at 0.5537 0.2500 0.3092; neighbours 8 Te at 2.83–2.93 Å, 2 Ta at 3.72 Å
Ta ×2 at 0.9212 0.2500 0.6539; neighbours 6 Te at 2.65–2.90 Å, 2 Pd at 3.11 Å, 2 Ta at 3.72 Å
Te ×2 at 0.1835 0.7500 0.0565; neighbours 1 Pd at 2.72 Å, 2 Ta at 2.84 Å, 1 Te at 3.13 Å
Te ×2 at 0.3547 0.2500 0.2239; neighbours 2 Pd at 2.68 Å, 1 Ta at 2.93 Å
Te ×2 at 0.8918 0.2500 0.5091; neighbours 2 Pd at 2.69 Å, 1 Ta at 2.90 Å
Te ×2 at 0.7704 0.7500 0.6111; neighbours 1 Pd at 2.66 Å, 2 Ta at 2.81 Å
Te ×2 at 0.0449 0.7500 0.9119; neighbours 1 Pd at 2.78 Å, 2 Ta at 2.84 Å, 1 Te at 3.13 Å
Te ×2 at 0.3186 0.7500 0.9091; neighbours 2 Ta at 2.84 Å, 2 Te at 3.21 Å
Te ×2 at 0.6106 0.2500 0.4546; neighbours 2 Pd at 2.68 Å, 1 Ta at 2.90 Å, 2 Te at 3.26 Å
Te ×2 at 0.7101 0.7500 0.3440; neighbours 1 Pd at 2.69 Å, 2 Ta at 2.85 Å, 1 Te at 3.13 Å
Te ×2 at 0.1599 0.2500 0.8113; neighbours 2 Pd at 2.72 Å, 1 Ta at 2.88 Å, 2 Te at 3.21 Å
Te ×2 at 0.5558 0.7500 0.2055; neighbours 1 Pd at 2.68 Å, 2 Ta at 2.84 Å, 1 Te at 3.13 Å
Te ×2 at 0.8749 0.2500 0.7708; neighbours 1 Ta at 2.65 Å, 2 Pd at 2.74 Å
Te ×2 at 0.4410 0.7500 0.3612; neighbours 2 Ta at 2.83 Å, 2 Te at 3.26 Å
Te ×2 at 0.0628 0.7500 0.6523; neighbours 1 Pd at 2.73 Å, 2 Ta at 2.75 Å
Te ×2 at 0.3928 0.2500 0.0457; neighbours 2 Pd at 2.67 Å, 1 Ta at 2.90 Å
Pd ×2 at 0.7511 0.7500 0.4791; neighbours 6 Te at 2.66–2.69 Å
Pd ×2 at 0.3699 0.7500 0.1337; neighbours 6 Te at 2.67–2.72 Å
Pd ×2 at 0.0170 0.7500 0.7732; neighbours 6 Te at 2.72–2.78 Å, 2 Ta at 3.11 Å
Volume 526.5 Å³ per formula unit, formation energy -7.87 eV per formula unit